Relaxed crystal structure (calculated, from a machine-learned potential, ±3 kJ/mol per atom)

### Y2Si3N4O3
Space group P-42_1m (No. 113), 24 atoms in the conventional cell
Cell: a = 7.562 Å, c = 4.882 Å
Y ×4; neighbours 4 O at 2.39–2.53 Å, 4 N at 2.39–2.65 Å
Si ×4; neighbours 2 O at 1.64–1.67 Å, 2 N at 1.69 Å
Si ×2; neighbours 4 N at 1.73 Å
N ×8; neighbours 2 Si at 1.69–1.73 Å, 2 Y at 2.39–2.65 Å
O ×4; neighbours 1 Si at 1.64 Å, 3 Y at 2.39–2.53 Å
O ×2; neighbours 2 Si at 1.67 Å, 2 Y at 2.39 Å
Volume 139.6 Å³ per formula unit, formation energy -2739 kJ/mol